Crystal structures (calculated, ±0.05 eV per atom)

### Ca2O3
Space group Cc (No. 9), 80 atoms in the conventional cell
Cell: a = 15.369 Å, b = 9.474 Å, c = 10.504 Å, β = 128.40 °
Ca ×4 at 0.9942 0.4959 0.7317; neighbours 5 O at 2.25–2.34 Å
Ca ×4 at 0.7470 0.4624 0.7637; neighbours 6 O at 2.27–2.42 Å
Ca ×4 at 0.0168 0.7607 0.5315; neighbours 6 O at 2.30–2.45 Å
Ca ×4 at 0.0078 0.0547 0.7476; neighbours 6 O at 2.25–2.51 Å
Ca ×4 at 0.9699 0.2346 0.4401; neighbours 6 O at 2.27–2.33 Å
Ca ×4 at 0.2407 0.5439 0.7245; neighbours 6 O at 2.28–2.48 Å
Ca ×4 at 0.2475 0.2454 0.5327; neighbours 6 O at 2.30–2.51 Å
Ca ×4 at 0.2468 0.2697 0.9540; neighbours 7 O at 2.33–2.59 Å
O ×4 at 0.1362 0.6347 0.7909; neighbours 4 Ca at 2.28–2.45 Å
O ×4 at 0.6137 0.3690 0.7881; neighbours 4 Ca at 2.25–2.39 Å
O ×4 at 0.1287 0.8350 0.1897; neighbours 1 O at 1.52 Å, 4 Ca at 2.31–2.51 Å
O ×4 at 0.8763 0.3926 0.4869; neighbours 4 Ca at 2.25–2.36 Å
O ×4 at 0.3758 0.8571 0.0068; neighbours 4 Ca at 2.27–2.36 Å
O ×4 at 0.1504 0.3083 0.6485; neighbours 1 O at 1.52 Å, 4 Ca at 2.33–2.59 Å
O ×4 at 0.3732 0.4249 0.7308; neighbours 4 Ca at 2.29–2.44 Å
O ×4 at 0.6446 0.6340 0.0077; neighbours 4 Ca at 2.30–2.35 Å
O ×4 at 0.3753 0.5651 0.4662; neighbours 4 Ca at 2.29–2.46 Å
O ×4 at 0.1111 0.6314 0.4614; neighbours 4 Ca at 2.26–2.34 Å
O ×4 at 0.8749 0.8184 0.2437; neighbours 4 Ca at 2.34–2.45 Å
O ×4 at 0.8683 0.5931 0.7532; neighbours 4 Ca at 2.27–2.36 Å
Volume 74.9 Å³ per formula unit, formation energy -11.20 eV per formula unit

### KMgH12AsO10
Space group P2_1 (No. 4), 50 atoms in the conventional cell
Cell: a = 6.158 Å, b = 11.175 Å, c = 6.988 Å, β = 91.20 °
K ×2 at 0.1409 0.7879 0.2263; neighbours 7 O at 2.79–3.52 Å
Mg ×2 at 0.8751 0.6311 0.7721; neighbours 6 O at 2.05–2.11 Å
As ×2 at 0.5019 0.5054 0.2665; neighbours 4 O at 1.68 Å
H ×2 at 0.4933 0.5161 0.6492; neighbours 1 O at 0.99 Å
H ×2 at 0.4990 0.5154 0.8763; neighbours 1 O at 0.99 Å
H ×2 at 0.3191 0.6674 0.7846; neighbours 1 O at 0.97 Å
H ×2 at 0.2149 0.7950 0.7643; neighbours 1 O at 0.99 Å
H ×2 at 0.6945 0.7041 0.4437; neighbours 1 O at 0.99 Å
H ×2 at 0.6756 0.7069 0.0862; neighbours 1 O at 0.99 Å
H ×2 at 0.7376 0.8221 0.5530; neighbours 1 O at 0.99 Å
H ×2 at 0.7087 0.8219 0.9609; neighbours 1 O at 0.99 Å
H ×2 at 0.8855 0.4834 0.4649; neighbours 1 O at 0.99 Å
H ×2 at 0.8875 0.4871 0.0955; neighbours 1 O at 0.99 Å
H ×2 at 0.1249 0.4975 0.5368; neighbours 1 O at 0.99 Å
H ×2 at 0.1230 0.4962 0.0123; neighbours 1 O at 0.99 Å
O ×2 at 0.5232 0.6551 0.2655; neighbours 1 As at 1.68 Å, 1 K at 2.79 Å
O ×2 at 0.7510 0.4418 0.2774; neighbours 1 As at 1.69 Å
O ×2 at 0.3665 0.4598 0.4597; neighbours 1 As at 1.68 Å
O ×2 at 0.3780 0.4593 0.0624; neighbours 1 As at 1.68 Å
O ×2 at 0.7949 0.7400 0.5401; neighbours 2 H at 0.99 Å, 1 Mg at 2.08 Å, 1 K at 3.14 Å
O ×2 at 0.7716 0.7421 0.9891; neighbours 2 H at 0.99 Å, 1 Mg at 2.07 Å, 1 K at 2.83 Å
O ×2 at 0.9743 0.5041 0.5807; neighbours 2 H at 0.99 Å, 1 Mg at 2.05 Å, 1 K at 2.86 Å
O ×2 at 0.9681 0.5088 0.9791; neighbours 2 H at 0.99 Å, 1 Mg at 2.06 Å, 1 K at 2.93 Å
O ×2 at 0.1848 0.7113 0.8021; neighbours 2 H at 0.97–0.99 Å, 1 Mg at 2.11 Å, 1 K at 3.10 Å
O ×2 at 0.5597 0.5561 0.7629; neighbours 2 H at 0.99 Å, 1 Mg at 2.11 Å, 1 K at 3.52 Å
Volume 240.4 Å³ per formula unit, formation energy -36.34 eV per formula unit

### NbNO
Space group P1 (No. 1), 24 atoms in the conventional cell
Cell: a = 4.962 Å, b = 5.177 Å, c = 10.045 Å, α = 89.91 °, β = 89.97 °, γ = 80.22 °
Nb ×1 at 0.2060 0.9676 0.4913; neighbours 3 O at 1.98–2.16 Å, 4 N at 2.04–2.17 Å
Nb ×1 at 0.7968 0.0341 0.2419; neighbours 3 O at 1.99–2.15 Å, 4 N at 2.04–2.16 Å
Nb ×1 at 0.7872 0.0295 0.7368; neighbours 4 O at 1.94–2.23 Å, 3 N at 2.04–2.11 Å
Nb ×1 at 0.2126 0.9580 0.9900; neighbours 3 O at 1.97–2.18 Å, 4 N at 2.05–2.18 Å
Nb ×1 at 0.7865 0.5384 0.0425; neighbours 3 O at 1.97–2.11 Å, 4 N at 2.05–2.20 Å
Nb ×1 at 0.7966 0.5295 0.5398; neighbours 3 O at 1.98–2.16 Å, 4 N at 2.04–2.17 Å
Nb ×1 at 0.2087 0.4680 0.2907; neighbours 3 O at 1.98–2.15 Å, 4 N at 2.04–2.21 Å
Nb ×1 at 0.2181 0.4765 0.7945; neighbours 4 N at 1.90–2.29 Å, 3 O at 2.07–2.14 Å
N ×1 at 0.9437 0.2738 0.3922; neighbours 4 Nb at 2.04–2.16 Å
N ×1 at 0.0572 0.2282 0.1340; neighbours 4 Nb at 2.07–2.21 Å
N ×1 at 0.0536 0.2226 0.6378; neighbours 4 Nb at 2.04–2.29 Å
N ×1 at 0.4414 0.5973 0.9265; neighbours 3 Nb at 1.90–2.11 Å
N ×1 at 0.9425 0.7738 0.3889; neighbours 4 Nb at 2.04–2.17 Å
N ×1 at 0.9348 0.7809 0.8881; neighbours 4 Nb at 2.04–2.20 Å
N ×1 at 0.0581 0.7283 0.1453; neighbours 4 Nb at 2.04–2.18 Å
N ×1 at 0.0574 0.7263 0.6429; neighbours 4 Nb at 2.06–2.17 Å
O ×1 at 0.4397 0.0999 0.3555; neighbours 3 Nb at 1.98–2.15 Å
O ×1 at 0.5606 0.8974 0.1090; neighbours 3 Nb at 1.99–2.11 Å
O ×1 at 0.4331 0.1001 0.8541; neighbours 3 Nb at 1.97–2.14 Å
O ×1 at 0.5605 0.8960 0.6055; neighbours 3 Nb at 1.94–2.16 Å
O ×1 at 0.9409 0.2756 0.8921; neighbours 4 Nb at 2.09–2.23 Å
O ×1 at 0.5628 0.4007 0.1786; neighbours 3 Nb at 1.97–2.15 Å
O ×1 at 0.5622 0.3982 0.6753; neighbours 3 Nb at 1.98–2.13 Å
O ×1 at 0.4389 0.5992 0.4268; neighbours 3 Nb at 1.98–2.16 Å
Volume 31.8 Å³ per formula unit, formation energy -5.48 eV per formula unit

### LaScO3
Space group Pnma (No. 62), 20 atoms in the conventional cell
Cell: a = 5.783 Å, b = 8.060 Å, c = 5.656 Å
La ×4 at 0.4541 0.7500 0.0112; neighbours 10 O at 2.39–3.40 Å
Sc ×4 at 0.0000 0.5000 0.0000; neighbours 6 O at 2.09 Å
O ×4 at 0.0323 0.7500 0.9029; neighbours 2 Sc at 2.10 Å, 4 La at 2.39–3.40 Å
O ×8 at 0.7954 0.4483 0.7045; neighbours 2 Sc at 2.09 Å, 3 La at 2.42–2.87 Å
Volume 65.9 Å³ per formula unit, formation energy -19.61 eV per formula unit

* * *

Crystal structures (±1.5 kcal/mol per atom)

Y3Ni2Si2
Space group Immm (No. 71), 14 atoms in the conventional cell
Cell: a = 4.051 Å, b = 4.055 Å, c = 16.982 Å
Y ×4 at 0.5000 0.5000 0.1815
Y ×2 at 0.5000 0.0000 0.0000
Si ×4 at 0.5000 0.5000 0.3617
Ni ×4 at 0.5000 0.0000 0.4314
Volume 139.5 Å³ per formula unit, formation energy -117 kcal/mol

---

Fe41O56
Space group R3 (No. 146), 291 atoms in the conventional cell
Cell: a = 15.674 Å, c = 14.515 Å
Fe ×9 at 0.5213 0.6197 0.5312
Fe ×9 at 0.5704 0.8563 0.5731
Fe ×9 at 0.1175 0.0942 0.7391
Fe ×9 at 0.7135 0.5721 0.5716
Fe ×9 at 0.2601 0.8084 0.7379
Fe ×9 at 0.1907 0.9531 0.6120
Fe ×9 at 0.3800 0.4045 0.4050
Fe ×9 at 0.7376 0.6907 0.4056
Fe ×9 at 0.8095 0.5461 0.4041
Fe ×9 at 0.6673 0.8342 0.4042
Fe ×9 at 0.8096 0.0477 0.5299
Fe ×9 at 0.8820 0.9054 0.4031
Fe ×3 at 0.0000 0.0000 0.5692
Fe ×9 at 0.9526 0.7627 0.2808
Fe ×3 at 0.0000 0.0000 0.1915
O ×9 at 0.0640 0.8530 0.8203
O ×3 at 0.0000 0.0000 0.8004
O ×9 at 0.7371 0.6851 0.6574
O ×9 at 0.6642 0.8344 0.6564
O ×9 at 0.2224 0.6949 0.6622
O ×9 at 0.5490 0.7451 0.4855
O ×9 at 0.6211 0.5940 0.4858
O ×9 at 0.6850 0.9459 0.4882
O ×9 at 0.7138 0.5714 0.3294
O ×9 at 0.2368 0.1872 0.6607
O ×9 at 0.8278 0.6618 0.4850
O ×9 at 0.9049 0.5242 0.4844
O ×9 at 0.7613 0.8087 0.4812
O ×9 at 0.8865 0.9095 0.6542
O ×9 at 0.8519 0.7859 0.3240
O ×9 at 0.7108 0.0718 0.3235
O ×9 at 0.7837 0.9224 0.3239
O ×9 at 0.9092 0.0227 0.4854
O ×9 at 0.8739 0.8987 0.1516
O ×3 at 0.0000 0.0000 0.3231
Volume 1029.3 Å³ per formula unit, formation energy -3718 kcal/mol

---

NpSb2
Space group Cmce (No. 64), 24 atoms in the conventional cell
Cell: a = 6.134 Å, b = 6.029 Å, c = 17.540 Å
Np ×8 at 0.0000 0.3538 0.8888
Sb ×8 at 0.0000 0.3557 0.5654
Sb ×8 at 0.7500 0.6140 0.7500
Volume 81.1 Å³ per formula unit, formation energy -45 kcal/mol